## Relaxed crystal structures (computed, from a machine-learned potential, ±0.03 eV/atom)

LuVO3
Space group Pnma (No. 62), 20 atoms in the conventional cell
Cell: a = 5.602 Å, b = 7.452 Å, c = 5.177 Å
Lu ×4 at 0.9262 0.2500 0.5212; neighbours 8 O at 2.18–2.64 Å
V ×4 at 0.5000 0.0000 0.5000; neighbours 6 O at 1.97–2.06 Å
O ×4 at 0.4518 0.7500 0.6221; neighbours 2 V at 1.99 Å, 2 Lu at 2.18–2.24 Å
O ×8 at 0.1882 0.4395 0.6910; neighbours 2 V at 1.97–2.06 Å, 3 Lu at 2.22–2.64 Å
Volume 54.0 Å³ per formula unit, formation energy -3.299 eV/atom

LuVO3
Space group Pm (No. 6), 5 atoms in the conventional cell
Cell: a = 4.086 Å, b = 3.417 Å, c = 5.342 Å, β = 109.73 °
Lu ×1 at 0.8560 0.5000 0.1948; neighbours 6 O at 2.18–2.23 Å
V ×1 at 0.5055 0.0000 0.5538; neighbours 5 O at 1.84–2.16 Å
O ×1 at 0.7160 0.0000 0.9179; neighbours 1 V at 1.84 Å, 2 Lu at 2.21 Å
O ×1 at 0.9924 0.0000 0.4789; neighbours 2 V at 2.00–2.16 Å, 2 Lu at 2.23 Å
O ×1 at 0.4301 0.5000 0.3545; neighbours 2 V at 1.98 Å, 2 Lu at 2.18–2.21 Å
Volume 70.2 Å³ per formula unit, formation energy -3.099 eV/atom